# Polymorphs of UPO5 (calculated, ±5 kJ/mol)

1) Cmce, 93.4 Å³ per formula unit, relative energy 33.2 kJ/mol; a = 6.918 Å, b = 8.605 Å, c = 12.547 Å
   U: 8 O at 1.96–2.72 Å
   P: 4 O at 1.51–1.55 Å
   O: 0 to 1 P at 1.51–1.55 Å, 1 to 2 U at 1.96–2.72 Å
2) P-1, 103.6 Å³ per formula unit, relative energy 0.0 kJ/mol; a = 5.479 Å, b = 8.805 Å, c = 9.190 Å, α = 102.5 °, β = 102.6 °, γ = 97.9 °
   U: 7 O at 1.76–2.57 Å
   P: 4 O at 1.50–1.56 Å
   O: 0 to 1 P at 1.50–1.56 Å, 1 to 2 U at 1.76–2.57 Å